## Relaxed crystal structures (computed, from a machine-learned potential, ±5 kJ/mol per atom)

Zr2N2O
Space group P1 (No. 1), 40 atoms in the conventional cell
Cell: a = 8.737 Å, b = 8.745 Å, c = 8.751 Å, α = 109.37 °, β = 109.44 °, γ = 109.50 °
Zr ×1 at 0.5130 0.5001 0.5011; neighbours 3 N at 2.09–2.13 Å, 3 O at 2.19–2.24 Å
Zr ×1 at 0.2076 0.7496 0.4657; neighbours 3 O at 2.11–2.24 Å, 3 N at 2.12–2.16 Å
Zr ×1 at 0.9646 0.2156 0.2495; neighbours 4 N at 2.13–2.23 Å, 2 O at 2.14–2.21 Å
Zr ×1 at 0.4753 0.7192 0.2509; neighbours 3 N at 2.08–2.11 Å, 3 O at 2.18–2.31 Å
Zr ×1 at 0.2931 0.2465 0.0343; neighbours 3 N at 2.06–2.20 Å, 3 O at 2.14–2.23 Å
Zr ×1 at 1.0000 0.9981 0.4894; neighbours 5 N at 2.11–2.22 Å, 1 O at 2.30 Å
Zr ×1 at 0.5015 0.0001 0.0013; neighbours 4 N at 2.14–2.20 Å, 2 O at 2.15–2.18 Å
Zr ×1 at 0.9845 0.4945 0.9958; neighbours 4 N at 2.09–2.19 Å, 2 O at 2.27 Å
Zr ×1 at 0.2413 0.5305 0.7843; neighbours 3 N at 2.11–2.21 Å, 3 O at 2.14–2.19 Å
Zr ×1 at 0.7481 0.9656 0.7150; neighbours 4 N at 2.15–2.20 Å, 2 O at 2.16 Å
Zr ×1 at 0.7524 0.4710 0.2135; neighbours 5 N at 2.12–2.25 Å, 1 O at 2.24 Å
Zr ×1 at 0.2524 0.0349 0.2856; neighbours 4 N at 2.14–2.22 Å, 2 O at 2.16–2.22 Å
Zr ×1 at 0.7180 0.7583 0.9692; neighbours 5 N at 2.12–2.21 Å, 1 O at 2.29 Å
Zr ×1 at 0.0274 0.7806 0.7514; neighbours 4 N at 2.09–2.17 Å, 2 O at 2.30–2.34 Å
Zr ×1 at 0.5354 0.2820 0.7482; neighbours 5 N at 2.13–2.26 Å, 1 O at 2.21 Å
Zr ×1 at 0.7874 0.2500 0.5412; neighbours 5 N at 2.15–2.24 Å, 1 O at 2.19 Å
N ×1 at 0.7691 0.7291 0.7354; neighbours 4 Zr at 2.09–2.20 Å
N ×1 at 0.5394 0.5119 0.2717; neighbours 4 Zr at 2.11–2.20 Å
N ×1 at 0.5048 0.7664 0.0399; neighbours 4 Zr at 2.10–2.21 Å
N ×1 at 0.9565 0.7279 0.4732; neighbours 4 Zr at 2.14–2.21 Å
N ×1 at 0.0142 0.4670 0.2390; neighbours 4 Zr at 2.13–2.24 Å
N ×1 at 0.7370 0.0156 0.9675; neighbours 4 Zr at 2.14–2.21 Å
N ×1 at 0.9966 0.5379 0.7664; neighbours 4 Zr at 2.10–2.19 Å
N ×1 at 0.7622 0.2302 0.7739; neighbours 4 Zr at 2.10–2.17 Å
N ×1 at 0.9695 0.9558 0.2267; neighbours 4 Zr at 2.11–2.23 Å
N ×1 at 0.2585 0.9873 0.0324; neighbours 4 Zr at 2.14–2.20 Å
N ×1 at 0.4861 0.2252 0.9551; neighbours 4 Zr at 2.06–2.25 Å
N ×1 at 0.7259 0.9642 0.4572; neighbours 4 Zr at 2.08–2.22 Å
N ×1 at 0.7716 0.5458 0.0112; neighbours 4 Zr at 2.09–2.24 Å
N ×1 at 0.0480 0.2738 0.5334; neighbours 4 Zr at 2.11–2.24 Å
N ×1 at 0.2730 0.0294 0.5430; neighbours 4 Zr at 2.12–2.22 Å
N ×1 at 0.5353 0.2656 0.4855; neighbours 4 Zr at 2.09–2.26 Å
O ×1 at 0.2791 0.7609 0.7265; neighbours 4 Zr at 2.11–2.34 Å
O ×1 at 0.2293 0.2736 0.2650; neighbours 4 Zr at 2.14–2.23 Å
O ×1 at 0.4623 0.7384 0.5148; neighbours 4 Zr at 2.16–2.30 Å
O ×1 at 0.2446 0.7714 0.2307; neighbours 4 Zr at 2.16–2.27 Å
O ×1 at 0.2225 0.4486 0.9847; neighbours 4 Zr at 2.14–2.31 Å
O ×1 at 0.4528 0.4892 0.7225; neighbours 4 Zr at 2.19–2.29 Å
O ×1 at 0.7257 0.2343 0.2704; neighbours 4 Zr at 2.15–2.24 Å
O ×1 at 0.0340 0.0535 0.7775; neighbours 4 Zr at 2.14–2.30 Å
Volume 64.4 Å³ per formula unit, formation energy -1113 kJ/mol

---

MgNiH2
Space group P4/mmm (No. 123), 4 atoms in the conventional cell
Cell: a = 3.250 Å, c = 3.185 Å
Mg ×1 at 0.5000 0.5000 0.0000; neighbours 8 H at 2.28 Å
Ni ×1 at 0.0000 0.0000 0.5000; neighbours 4 H at 1.62 Å
H ×2 at 0.5000 0.0000 0.5000; neighbours 2 Ni at 1.62 Å, 4 Mg at 2.28 Å
Volume 33.6 Å³ per formula unit, formation energy -69 kJ/mol

---

LiSr2CrZrO6
Space group Immm (No. 71), 22 atoms in the conventional cell
Cell: a = 5.599 Å, b = 5.653 Å, c = 8.448 Å
Sr ×4 at 0.5000 0.0000 0.2952; neighbours 12 O at 2.66–3.17 Å
Li ×2 at 0.0000 0.5000 0.5000; neighbours 4 O at 1.96 Å
Zr ×2 at 0.0000 0.0000 0.0000; neighbours 6 O at 2.04–2.14 Å
Cr ×2 at 0.0000 0.0000 0.5000; neighbours 6 O at 1.94–2.08 Å
O ×8 at 0.2593 0.2527 0.0000; neighbours 1 Cr at 1.94 Å, 1 Li at 1.96 Å, 1 Zr at 2.04 Å, 4 Sr at 2.66–3.17 Å
O ×4 at 0.0000 0.0000 0.2532; neighbours 1 Cr at 2.08 Å, 1 Zr at 2.14 Å, 4 Sr at 2.82–2.86 Å
Volume 133.7 Å³ per formula unit, formation energy -3123 kJ/mol

---

LiH2BOF4
Space group Pnna (No. 52), 72 atoms in the conventional cell
Cell: a = 10.046 Å, b = 13.164 Å, c = 5.027 Å
Li ×4 at 0.7500 0.0000 0.5337; neighbours 4 F at 1.98–2.07 Å, 2 O at 2.08 Å
Li ×4 at 0.8687 0.2500 0.7500; neighbours 4 F at 1.99–2.09 Å, 2 O at 2.07 Å
B ×8 at 0.6288 0.1254 0.0167; neighbours 4 F at 1.39 Å
H ×8 at 0.6248 0.8532 0.3233; neighbours 1 O at 0.97 Å
H ×8 at 0.5317 0.9000 0.5297; neighbours 1 O at 0.97 Å
O ×8 at 0.6218 0.8761 0.5056; neighbours 2 H at 0.97 Å, 2 Li at 2.07–2.08 Å
F ×8 at 0.6275 0.0582 0.8028; neighbours 1 B at 1.39 Å, 1 Li at 1.98 Å
F ×8 at 0.5150 0.1857 0.0087; neighbours 1 B at 1.39 Å, 1 Li at 2.09 Å
F ×8 at 0.6303 0.0707 0.2556; neighbours 1 B at 1.40 Å, 1 Li at 2.07 Å
F ×8 at 0.7424 0.1863 0.0046; neighbours 1 B at 1.40 Å, 1 Li at 1.99 Å
Volume 83.1 Å³ per formula unit, formation energy -2198 kJ/mol

Li9Co5Mn2O16
Space group Pm (No. 6), 32 atoms in the conventional cell
Cell: a = 9.430 Å, b = 2.800 Å, c = 10.027 Å, β = 99.62 °
Li ×1 at 0.9933 0.5000 0.7095; neighbours 5 O at 1.91–2.25 Å
Li ×1 at 0.0166 0.5000 0.2866; neighbours 5 O at 1.91–2.14 Å
Li ×1 at 0.7491 0.0000 0.6047; neighbours 6 O at 1.91–2.21 Å
Li ×1 at 0.7506 0.0000 0.1355; neighbours 6 O at 1.94–2.25 Å
Li ×1 at 0.4967 0.5000 0.4949; neighbours 6 O at 2.04–2.15 Å
Li ×1 at 0.4916 0.5000 0.0064; neighbours 6 O at 2.02–2.17 Å
Li ×1 at 0.2476 0.0000 0.8713; neighbours 6 O at 1.97–2.23 Å
Li ×1 at 0.2502 0.0000 0.3834; neighbours 6 O at 1.95–2.16 Å
Li ×1 at 0.9999 0.0000 0.4987; neighbours 6 O at 2.03–2.09 Å
Mn ×1 at 0.0056 0.0000 0.0060; neighbours 6 O at 1.91–2.27 Å, 2 Mn at 2.80 Å
Mn ×1 at 0.7431 0.5000 0.8628; neighbours 6 O at 1.88–1.94 Å, 2 Mn at 2.80 Å
Co ×1 at 0.7554 0.5000 0.3743; neighbours 6 O at 1.81–1.99 Å
Co ×1 at 0.4939 0.0000 0.7502; neighbours 6 O at 1.87–1.96 Å
Co ×1 at 0.5042 0.0000 0.2503; neighbours 6 O at 1.90–1.93 Å
Co ×1 at 0.2456 0.5000 0.6258; neighbours 6 O at 1.80–2.00 Å
Co ×1 at 0.2555 0.5000 0.1362; neighbours 6 O at 1.89–1.96 Å
O ×1 at 0.1275 0.5000 0.9608; neighbours 2 Mn at 1.91 Å, 1 Co at 1.96 Å, 2 Li at 2.09 Å
O ×1 at 0.1423 0.5000 0.4576; neighbours 1 Co at 1.80 Å, 5 Li at 1.91–2.03 Å
O ×1 at 0.8532 0.0000 0.8053; neighbours 3 Mn at 1.89–2.27 Å, 3 Li at 2.09–2.25 Å
O ×1 at 0.8650 0.0000 0.3148; neighbours 2 Co at 1.90 Å, 4 Li at 1.94–2.06 Å
O ×1 at 0.6130 0.5000 0.6988; neighbours 1 Mn at 1.88 Å, 2 Co at 1.92 Å, 3 Li at 2.15–2.21 Å
O ×1 at 0.6221 0.5000 0.1979; neighbours 3 Co at 1.92–1.99 Å, 3 Li at 2.02–2.10 Å
O ×1 at 0.3725 0.0000 0.0811; neighbours 3 Co at 1.92 Å, 3 Li at 2.02–2.23 Å
O ×1 at 0.3721 0.0000 0.5824; neighbours 3 Co at 1.87–1.94 Å, 3 Li at 2.11–2.13 Å
O ×1 at 0.8599 0.5000 0.5436; neighbours 1 Co at 1.81 Å, 5 Li at 1.91–2.03 Å
O ×1 at 0.8711 0.5000 0.0358; neighbours 3 Mn at 1.94 Å, 2 Li at 2.15 Å
O ×1 at 0.6294 0.0000 0.4194; neighbours 3 Co at 1.90–1.94 Å, 3 Li at 2.01–2.10 Å
O ×1 at 0.6287 0.0000 0.9222; neighbours 2 Mn at 1.92 Å, 1 Co at 1.96 Å, 3 Li at 2.17–2.25 Å
O ×1 at 0.3871 0.5000 0.3010; neighbours 3 Co at 1.89 Å, 3 Li at 2.04–2.16 Å
O ×1 at 0.3797 0.5000 0.8030; neighbours 3 Co at 1.90–2.00 Å, 3 Li at 2.07–2.13 Å
O ×1 at 0.1364 0.0000 0.6861; neighbours 2 Co at 1.90 Å, 4 Li at 1.97–2.09 Å
O ×1 at 0.1409 0.0000 0.1937; neighbours 2 Co at 1.91 Å, 3 Li at 2.01–2.14 Å, 1 Mn at 2.09 Å
Volume 261.1 Å³ per formula unit, formation energy -5687 kJ/mol